Mixtures of solids and their lowest-energy products at 0 K (computed)

SiCl4 + TiCl4: no products of lower energy found
LuF3 + Zn: no products of lower energy found
EuTe + Cu: no products of lower energy found
Np2O5 + Zn -> 2 NpO2 + ZnO   -3.17 ± 0.16 eV
30 PtTe + 15 Pu -> 7 PuPt3 + 9 PtTe2 + 4 Pu2Te3   -43.16 ± 1.5 eV
6 TbBr3 + 6 Sm -> Tb + Sm6Br13 + 5 TbBr   -9.08 ± 0.6 eV

---

3 CuCl2 + 2 Y -> 3 Cu + 2 YCl3   −14.31 ± 0.2 eV
CeF4 + InF3: no products of lower energy found

---

InBr3 + Bi: no products of lower energy found
Li2Te + Mo: no products of lower energy found
Er2Te3 + Cr2Te3: no products of lower energy found
5 K2O + Mo = 6 K + K4MoO5   -1.92 ± 0.3 eV
Ho2Se3 + Ir: no products of lower energy found
3 TlCl3 + 3 Fe = 2 FeCl2 + Tl3FeCl5   -7.36 ± 0.3 eV
RuF4 + 2 Cu = Ru + 2 CuF2   -2.97 ± 0.14 eV
SrO + Hg: no products of lower energy found
InBr3 + Y = In + YBr3   -4.70 ± 0.1 eV
Er2Se3 + Pt: no products of lower energy found

---

CrN + NH3: no products of lower energy found
MgBr2 + TaBr5: no products of lower energy found
CF4 + LaF3: no products of lower energy found
Hg2Cl2 + 2 Li = 2 Hg + 2 LiCl   -5.77 ± 0.12 eV
Rb2Te + Zr: no products of lower energy found
SnO2 + 2 Ca = Sn + 2 CaO   -7.17 ± 0.1 eV